# Lowest-energy products of mixtures of solids, 0 K (calculated, from a machine-learned potential)

RbCl + BCl3: no products of lower energy found

Hg2F2 + 2 K → 2 Hg + 2 KF
Formation energies (kcal/mol): Hg2F2 -117; K 0; Hg 0; KF -136.
ΔE = 2×(0) + 2×(-136) − 1×(-117) − 2×(0) = -155 ± 3 kcal/mol

HoI3 + La → Ho + LaI3
Formation energies (kcal/mol): HoI3 -139; La 0; Ho 0; LaI3 -161.
ΔE = 1×(0) + 1×(-161) − 1×(-139) − 1×(0) = -22 ± 2 kcal/mol

3 Tc2O7 + 14 Ho → 6 Tc + 7 Ho2O3
Formation energies (kcal/mol): Tc2O7 -253.2; Ho 0.0; Tc 0.0; Ho2O3 -451.2.
ΔE = 6×(0.0) + 7×(-451.2) − 3×(-253.2) − 14×(0.0) ≈ -2399 ± 18 kcal/mol

2 SbBr3 + 3 Mn → 2 Sb + 3 MnBr2
Formation energies (kcal/mol): SbBr3 -60.0; Mn 0.0; Sb 0.0; MnBr2 -91.6.
ΔE = 2×(0.0) + 3×(-91.6) − 2×(-60.0) − 3×(0.0) ≈ -155 ± 5 kcal/mol

4 YF3 + 3 Na → Y + 3 NaYF4
Formation energies (kcal/mol): YF3 -414.5; Na 0.0; Y 0.0; NaYF4 -556.7.
ΔE = 1×(0.0) + 3×(-556.7) − 4×(-414.5) − 3×(0.0) ≈ -12 ± 9 kcal/mol


DyCl3 + Tc: no products of lower energy found
Tb2S3 + B2S3: no products of lower energy found
Gd2Te3 + 6 Rb → 2 Gd + 3 Rb2Te   -2.36 ± 0.4 eV
PbCl2 + Sr → Pb + SrCl2   -4.96 ± 0.08 eV


Cr2S3 + NiS: no products of lower energy found

6 NbCl5 + 5 U ⟶ Nb3Cl7 + Nb3Cl8 + 5 UCl3
Formation energies (eV): NbCl5 -8.393; U 0.000; Nb3Cl7 -14.767; Nb3Cl8 -16.727; UCl3 -9.163.
ΔE = 1×(-14.767) + 1×(-16.727) + 5×(-9.163) − 6×(-8.393) − 5×(0.000) ≈ -26.95 ± 0.8 eV

RhI3 + Pd: no products of lower energy found